Relaxed crystal structures (calculated, from a machine-learned potential, ±0.05 eV per atom)

### Tb4In5S13
Space group Pbam (No. 55), 44 atoms in the conventional cell
Cell: a = 11.825 Å, b = 20.998 Å, c = 3.829 Å
Tb ×4; neighbours 8 S at 2.75–3.15 Å
Tb ×4; neighbours 8 S at 2.80–3.61 Å
In ×2; neighbours 6 S at 2.47–2.71 Å
In ×4; neighbours 6 S at 2.55–2.66 Å
In ×4; neighbours 5 S at 2.44–3.28 Å
S ×4; neighbours 1 In at 2.62 Å, 4 Tb at 2.85–2.88 Å
S ×4; neighbours 4 Tb at 2.75–2.80 Å, 1 In at 3.28 Å
S ×4; neighbours 3 In at 2.47–2.71 Å, 2 Tb at 3.15 Å
S ×4; neighbours 3 In at 2.47–2.56 Å, 1 Tb at 2.85 Å
S ×4; neighbours 2 In at 2.44 Å, 2 Tb at 2.86 Å
S ×4; neighbours 2 In at 2.47–2.55 Å, 2 Tb at 2.81 Å
S ×2; neighbours 4 In at 2.66 Å, 2 Tb at 3.61 Å
Volume 475.4 Å³ per formula unit, formation energy -32.03 eV per formula unit

### La2SbI2
Space group P-3m1 (No. 164), 5 atoms in the conventional cell
Cell: a = 4.508 Å, c = 10.861 Å
La ×2; neighbours 3 Sb at 3.16 Å, 3 I at 3.29 Å
Sb ×1; neighbours 6 La at 3.16 Å
I ×2; neighbours 3 La at 3.29 Å
Volume 191.2 Å³ per formula unit, formation energy -7.98 eV per formula unit

### MnNi2Ga
Space group I4/mmm (No. 139), 8 atoms in the conventional cell
Cell: a = 4.108 Å, c = 5.763 Å
Mn ×2; neighbours 8 Ni at 2.51 Å, 6 Ga at 2.88–2.90 Å
Ga ×2; neighbours 8 Ni at 2.51 Å, 6 Mn at 2.88–2.90 Å
Ni ×4; neighbours 4 Ga at 2.51 Å, 4 Mn at 2.51 Å, 6 Ni at 2.88–2.90 Å
Volume 48.6 Å³ per formula unit, formation energy -1.52 eV per formula unit

### ZnNiBiO5
Space group Pbca (No. 61), 64 atoms in the conventional cell
Cell: a = 5.097 Å, b = 15.014 Å, c = 9.852 Å
Zn ×8; neighbours 5 O at 1.94–2.14 Å
Ni ×8; neighbours 6 O at 1.84–2.11 Å
Bi ×8; neighbours 7 O at 2.11–2.40 Å
O ×8; neighbours 2 Ni at 1.92–2.11 Å, 2 Bi at 2.14–2.40 Å
O ×8; neighbours 1 Ni at 1.94 Å, 2 Zn at 2.10–2.14 Å, 1 Bi at 2.18 Å
O ×8; neighbours 1 Zn at 2.01 Å, 2 Bi at 2.11 Å
O ×8; neighbours 2 Ni at 1.85–2.02 Å, 2 Zn at 1.94–2.03 Å
O ×8; neighbours 1 Ni at 1.84 Å, 2 Bi at 2.12–2.17 Å
Volume 94.2 Å³ per formula unit, formation energy -8.12 eV per formula unit

### GdOF
Space group P4/nmm (No. 129), 6 atoms in the conventional cell
Cell: a = 3.845 Å, c = 5.643 Å
Gd ×2; neighbours 4 O at 2.24 Å, 5 F at 2.27–2.92 Å
O ×2; neighbours 4 Gd at 2.24 Å
F ×2; neighbours 5 Gd at 2.27–2.92 Å
Volume 41.7 Å³ per formula unit, formation energy -12.08 eV per formula unit

### BO3
Space group P1 (No. 1), 16 atoms in the conventional cell
Cell: a = 5.658 Å, b = 5.723 Å, c = 6.058 Å, α = 96.81 °, β = 96.97 °, γ = 115.94 °
B ×1; neighbours 3 O at 1.37 Å
B ×1; neighbours 3 O at 1.37 Å
B ×1; neighbours 3 O at 1.37 Å
B ×1; neighbours 3 O at 1.37 Å
O ×1; neighbours 1 B at 1.37 Å, 1 O at 1.44 Å
O ×1; neighbours 1 B at 1.37 Å, 1 O at 1.45 Å
O ×1; neighbours 1 B at 1.37 Å, 1 O at 1.44 Å
O ×1; neighbours 1 B at 1.37 Å, 1 O at 1.45 Å
O ×1; neighbours 1 B at 1.37 Å, 1 O at 1.45 Å
O ×1; neighbours 1 B at 1.37 Å, 1 O at 1.45 Å
O ×1; neighbours 1 B at 1.38 Å, 1 O at 1.45 Å
O ×1; neighbours 1 B at 1.38 Å, 1 O at 1.45 Å
O ×1; neighbours 1 B at 1.37 Å, 1 O at 1.45 Å
O ×1; neighbours 1 B at 1.37 Å, 1 O at 1.45 Å
O ×1; neighbours 1 B at 1.37 Å, 1 O at 1.45 Å
O ×1; neighbours 1 B at 1.37 Å, 1 O at 1.45 Å
Volume 43.0 Å³ per formula unit, formation energy -4.78 eV per formula unit